## Relaxed crystal structure (calculated, ±0.05 eV/atom)

### Sm3Os4Ge13
Space group Pm-3n (No. 223), 40 atoms in the conventional cell
Cell: a = 9.017 Å
Sm ×6 at 0.0000 0.5000 0.7500; neighbours 4 Os at 3.19 Å, 12 Ge at 3.19–3.23 Å, 2 Sm at 4.51 Å
Ge ×2 at 0.5000 0.5000 0.5000
Ge ×24 at 0.7958 0.3553 0.5000; neighbours 2 Os at 2.48 Å, 1 Ge at 2.61 Å, 3 Sm at 3.19–3.23 Å
Os ×8 at 0.7500 0.2500 0.7500; neighbours 6 Ge at 2.48 Å, 3 Sm at 3.19 Å
Volume 366.5 Å³ per formula unit, formation energy -0.368 eV/atom